## Crystal structures (calculated, machine-learned potential, ±1.2 kcal/mol per atom)

### YSb
Space group Fm-3m (No. 225), 8 atoms in the conventional cell
Cell: a = 6.137 Å
Y ×4; neighbours 6 Sb at 3.07 Å, 12 Y at 4.34 Å
Sb ×4; neighbours 6 Y at 3.07 Å
Volume 57.8 Å³ per formula unit, formation energy -64 kcal/mol

### Yb5Sb3
Space group P6_3/mcm (No. 193), 16 atoms in the conventional cell
Cell: a = 9.002 Å, c = 6.810 Å
Yb ×6; neighbours 5 Sb at 3.08–3.63 Å, 10 Yb at 3.83–4.08 Å
Yb ×4; neighbours 6 Sb at 3.26 Å, 8 Yb at 3.40–3.83 Å
Sb ×6; neighbours 9 Yb at 3.08–3.63 Å
Volume 239.0 Å³ per formula unit, formation energy -200 kcal/mol

### YbZn2Sb2
Space group P-3m1 (No. 164), 5 atoms in the conventional cell
Cell: a = 4.431 Å, c = 7.338 Å
Yb ×1; neighbours 6 Sb at 3.18 Å, 6 Zn at 3.71 Å, 6 Yb at 4.43 Å
Zn ×2; neighbours 4 Sb at 2.68–2.77 Å, 3 Yb at 3.71 Å
Sb ×2; neighbours 4 Zn at 2.68–2.77 Å, 3 Yb at 3.18 Å
Volume 124.7 Å³ per formula unit, formation energy -66 kcal/mol


## Crystal structures (±0.05 eV/atom)

ZnSb2
Space group P-4n2 (No. 118), 6 atoms in the conventional cell
Cell: a = 6.798 Å, c = 3.174 Å
Zn ×2 at 0.0000 0.0000 0.0000
Sb ×4 at 0.3528 0.8528 0.7500
Volume 73.3 Å³ per formula unit, formation energy 0.044 eV/atom

Zr5ZnSb3
Space group P6_3/mcm (No. 193), 18 atoms in the conventional cell
Cell: a = 8.562 Å, c = 5.807 Å
Zr ×6 at 0.2703 0.2703 0.7500
Zr ×4 at 0.3333 0.6667 0.5000
Zn ×2 at 0.0000 0.0000 0.5000
Sb ×6 at 0.0000 0.3843 0.7500
Volume 184.3 Å³ per formula unit, formation energy -0.848 eV/atom
Same arrangement of atoms: Zr5AlSb3, Zr5AgSb3, La5RuPb3, Pr5AgSn3

ZrSb3
Space group P6_3/mmc (No. 194), 8 atoms in the conventional cell
Cell: a = 6.405 Å, c = 5.474 Å
Zr ×2 at 0.6667 0.3333 0.2500
Sb ×6 at 0.3554 0.1777 0.7500
Volume 97.2 Å³ per formula unit, formation energy -0.111 eV/atom

ZrSb
Space group P2_13 (No. 198), 8 atoms in the conventional cell
Cell: a = 5.619 Å
Zr ×4 at 0.8559 0.3559 0.1441
Sb ×4 at 0.8431 0.1569 0.6569
Volume 44.3 Å³ per formula unit, formation energy -0.878 eV/atom
Same arrangement of atoms: RhGe, FeSi, HfSb, OsSi